## Polymorphs of MgEu5 (computed, machine-learned potential, ±7 meV/atom)

A) Cmmm, 249.3 Å³ per formula unit, energy above the lowest 0 meV/atom; a = 4.484 Å, b = 18.253 Å, c = 6.092 Å
   Eu (0.500, 0.833, 0.500): 12 Eu at 3.76–4.48 Å
   Eu (0.000, 0.000, 0.500): 4 Mg at 3.78 Å, 10 Eu at 3.79–4.48 Å
   Eu (0.000, 0.844, 0.000): 2 Mg at 3.62 Å, 12 Eu at 3.79–4.48 Å
   Mg (0.500, 0.000, 0.000): 8 Eu at 3.62–3.78 Å
B) P-62m, 251.5 Å³ per formula unit, energy above the lowest 14 meV/atom; a = 6.787 Å, c = 6.303 Å
   Eu (0.333, 0.667, 0.500): 9 Eu at 3.91 Å, 3 Mg at 3.92 Å
   Eu (0.000, 0.682, 0.000): 10 Eu at 3.74–4.01 Å, 2 Mg at 3.82 Å
   Mg (0.000, 0.000, 0.500): 12 Eu at 3.82–3.92 Å

## Polymorphs of MgFe10O16F4

a) P1, 332.3 Å³ per formula unit, relative energy 0 meV/atom; a = 4.973 Å, b = 5.530 Å, c = 12.285 Å, α = 98.8 °, β = 92.0 °, γ = 95.0 °
   Mg: 1 F at 1.90 Å, 5 O at 1.94–2.15 Å
   Fe: 3 to 5 O at 1.79–2.06 Å, 0 to 2 F at 1.98–2.24 Å
   O: 2 to 3 Fe at 1.79–2.06 Å, 0 to 1 Mg at 1.94–2.15 Å
   F: 2 to 3 Fe at 1.98–2.24 Å, 0 to 1 Mg at 1.90 Å

b) P1, 326.5 Å³ per formula unit, relative energy 13 meV/atom; a = 4.922 Å, b = 5.484 Å, c = 12.297 Å, α = 100.2 °, β = 90.4 °, γ = 91.8 °
   Mg: 4 O at 1.93–2.10 Å, 2 F at 1.96–2.00 Å
   Fe: 3 to 5 O at 1.76–2.24 Å, 1 to 2 F at 1.99–2.33 Å
   O: 2 to 3 Fe at 1.76–2.24 Å, 0 to 1 Mg at 1.93–2.10 Å
   F: 0 to 1 Mg at 1.96–2.00 Å, 3 Fe at 1.99–2.33 Å

c) P1, 319.3 Å³ per formula unit, relative energy 19 meV/atom; a = 4.809 Å, b = 5.456 Å, c = 12.404 Å, α = 78.8 °, β = 89.9 °, γ = 89.7 °
   Mg: 5 O at 1.92–2.08 Å, 1 F at 2.02 Å
   Fe: 4 to 5 O at 1.77–2.50 Å, 1 to 2 F at 2.00–2.24 Å
   O: 3 Fe at 1.77–2.50 Å, 0 to 1 Mg at 1.92–2.08 Å
   F: 0 to 1 Mg at 2.02 Å, 3 Fe at 2.00–2.24 Å

## Polymorphs of MgFe2B2O6 (±1.7 kcal/mol)

A) C2/m, 121.2 Å³ per formula unit, energy above the lowest 42.8 kcal/mol
   Mg: 4 O at 1.99 Å
   Fe: 6 O at 1.98–2.21 Å
   B: 3 O at 1.35–1.40 Å
   O: 1 B at 1.35–1.40 Å, 0 to 1 Mg at 1.99 Å, 2 Fe at 1.98–2.21 Å

B) P1, 110.2 Å³ per formula unit, energy above the lowest 0.0 kcal/mol
   Mg: 5 O at 2.00–2.15 Å
   Fe: 6 O at 1.90–2.52 Å
   B: 3 O at 1.36–1.39 Å
   O: 1 B at 1.36–1.39 Å, 0 to 1 Mg at 2.00–2.15 Å, 2 Fe at 1.90–2.52 Å

## Polymorphs of MgFe2BiSi2O9 (±2 kcal/mol)

a) P1, 182.4 Å³ per formula unit, relative energy 0.0 kcal/mol
   Mg: 6 O at 1.96–2.23 Å
   Fe: 6 O at 1.90–2.23 Å
   Si: 4 O at 1.60–1.64 Å
   Bi: 3 O at 2.08–2.13 Å
   O: 0 to 2 Fe at 1.90–2.23 Å, 0 to 1 Bi at 2.08–2.13 Å, 0 to 1 Mg at 1.96–2.23 Å, 0 to 2 Si at 1.60–1.64 Å

b) P1, 205.4 Å³ per formula unit, relative energy 31.5 kcal/mol
   Mg: 4 O at 1.94–2.01 Å
   Fe: 4 to 5 O at 1.84–2.15 Å
   Si: 4 O at 1.59–1.69 Å
   Bi: 5 O at 2.11–2.41 Å
   O: 0 to 2 Fe at 1.84–2.15 Å, 0 to 1 Mg at 1.94–2.01 Å, 0 to 1 Bi at 2.11–2.41 Å, 0 to 2 Si at 1.59–1.69 Å

## Polymorphs of MgFe2H2O4 (±1.4 kcal/mol)

1) P1, 86.5 Å³ per formula unit, energy above the lowest 1.5 kcal/mol; a = 3.115 Å, b = 5.356 Å, c = 5.465 Å, α = 101.6 °, β = 94.0 °, γ = 102.8 °
   Mg: 6 O at 2.08–2.17 Å
   Fe: 4 O at 1.93–2.20 Å
   H: 1 O at 0.96 Å
   O: 1 to 3 Fe at 1.93–2.20 Å, 1 to 2 Mg at 2.08–2.17 Å, 0 to 1 H at 0.96 Å

2) Cm, 102.7 Å³ per formula unit, energy above the lowest 11.5 kcal/mol; a = 19.391 Å, b = 3.242 Å, c = 3.292 Å, β = 97.0 °
   Mg: 4 O at 1.91–2.01 Å
   Fe: 4 O at 1.93–2.06 Å
   H: 1 O at 0.96 Å
   O: 0 to 4 Fe at 1.93–2.06 Å, 0 to 2 Mg at 1.91–2.01 Å, 0 to 1 H at 0.96 Å

3) P1, 87.2 Å³ per formula unit, energy above the lowest 9.1 kcal/mol; a = 3.191 Å, b = 4.982 Å, c = 5.524 Å, α = 83.5 °, β = 87.9 °, γ = 89.4 °
   Mg: 4 O at 1.92–2.04 Å
   Fe: 5 to 6 O at 1.94–2.40 Å
   H: 1 O at 0.97 Å
   O: 0 to 2 Mg at 1.92–2.04 Å, 2 to 3 Fe at 1.94–2.40 Å, 0 to 1 H at 0.97 Å

4) P1, 77.7 Å³ per formula unit, energy above the lowest 0.0 kcal/mol; a = 3.110 Å, b = 4.208 Å, c = 5.942 Å, α = 87.4 °, β = 89.7 °, γ = 89.8 °
   Mg: 6 O at 2.07–2.15 Å
   Fe: 6 O at 2.02–2.25 Å
   H: 1 O at 0.97 Å
   O: 0 to 2 Mg at 2.07–2.15 Å, 2 to 4 Fe at 2.02–2.25 Å, 0 to 1 H at 0.97 Å

5) P1, 79.9 Å³ per formula unit, energy above the lowest 14.8 kcal/mol; a = 3.109 Å, b = 4.605 Å, c = 5.877 Å, α = 99.6 °, β = 105.0 °, γ = 91.5 °
   Mg: 6 O at 2.01–2.23 Å
   Fe: 6 O at 1.95–2.56 Å
   H: 1 O at 0.97 Å
   O: 2 to 4 Fe at 1.95–2.56 Å, 1 to 2 Mg at 2.01–2.23 Å, 0 to 1 H at 0.97 Å

## Polymorphs of MgFe2O5 (±7 meV/atom)

A) P-1, 79.3 Å³ per formula unit, energy above the lowest 0 meV/atom
   Mg: 6 O at 2.02–2.11 Å
   Fe: 6 O at 1.75–2.19 Å
   O: 2 to 3 Fe at 1.75–2.19 Å, 1 to 2 Mg at 2.02–2.11 Å
B) Cc, 79.3 Å³ per formula unit, energy above the lowest 2 meV/atom
   Mg: 6 O at 2.04–2.09 Å
   Fe: 6 O at 1.75–2.24 Å
   O: 2 to 3 Fe at 1.75–2.24 Å, 1 to 2 Mg at 2.04–2.09 Å
C) Cmcm, 107.8 Å³ per formula unit, energy above the lowest 65 meV/atom
   Mg: 6 O at 1.99–2.20 Å
   Fe: 5 O at 1.91–1.98 Å
   O: 1 to 3 Fe at 1.91–1.98 Å, 1 to 2 Mg at 1.99–2.20 Å, 0 to 1 O at 1.49 Å
D) P-1, 93.5 Å³ per formula unit, energy above the lowest 136 meV/atom
   Mg: 6 O at 2.07–2.16 Å
   Fe: 5 O at 1.74–2.04 Å
   O: 1 to 3 Fe at 1.74–2.04 Å, 0 to 2 Mg at 2.07–2.16 Å